Crystal structures of Dy3Mn3Ga2Si (computed, machine-learned potential, ±1.4 kcal/mol)

1) P-6, 178.9 Å³ per formula unit, relative energy 0.0 kcal/mol
   Dy: 3 Ga at 2.96–2.98 Å, 2 Si at 2.96 Å, 6 Mn at 3.17–3.35 Å, 6 Dy at 3.60–4.21 Å
   Mn: 3 Ga at 2.69–2.75 Å, 1 Si at 2.70 Å, 2 Mn at 2.90 Å, 6 Dy at 3.17–3.35 Å
   Ga: 6 Mn at 2.69 Å, 3 Dy at 2.96 Å
   Ga: 3 Mn at 2.75 Å, 6 Dy at 2.98 Å
   Si: 3 Mn at 2.70 Å, 6 Dy at 2.96 Å

2) P-62m, 178.8 Å³ per formula unit, relative energy 6.3 kcal/mol
   Dy: 1 Si at 2.93 Å, 4 Ga at 2.96 Å, 6 Mn at 3.23–3.27 Å, 6 Dy at 3.70–4.10 Å
   Mn: 2 Si at 2.64 Å, 2 Ga at 2.78 Å, 2 Mn at 2.88 Å, 6 Dy at 3.23–3.27 Å
   Ga: 3 Mn at 2.78 Å, 6 Dy at 2.96 Å
   Si: 6 Mn at 2.64 Å, 3 Dy at 2.93 Å

* * *

Crystal structures of Dy3NbO7 (±1.7 kcal/mol)

A) P-1, 145.4 Å³ per formula unit, relative energy 0.0 kcal/mol
   Dy: 6 to 8 O at 2.17–2.51 Å
   Nb: 6 O at 1.89–2.26 Å
   O: 2 to 4 Dy at 2.17–2.51 Å, 0 to 2 Nb at 1.89–2.26 Å
B) P1, 146.4 Å³ per formula unit, relative energy 5.2 kcal/mol
   Dy: 6 to 8 O at 2.09–2.90 Å
   Nb: 6 O at 1.88–2.40 Å
   O: 2 to 4 Dy at 2.09–2.90 Å, 0 to 2 Nb at 1.88–2.40 Å

* * *

Crystal structures of Dy3Y (±0.6 kcal/mol)

1) I4/mmm, 123.6 Å³ per formula unit, relative energy 2.7 kcal/mol
   Dy: 8 Dy at 3.52 Å, 4 Y at 3.52 Å
   Dy: 4 Y at 3.52 Å, 8 Dy at 3.52 Å
   Y: 12 Dy at 3.52 Å

2) P6_3/mmc, 125.1 Å³ per formula unit, relative energy 0.0 kcal/mol
   Dy: 8 Dy at 3.50–3.59 Å, 4 Y at 3.51–3.57 Å
   Y: 12 Dy at 3.51–3.57 Å

3) Pm-3m, 123.7 Å³ per formula unit, relative energy 2.7 kcal/mol
   Dy: 8 Dy at 3.52 Å, 4 Y at 3.52 Å
   Y: 12 Dy at 3.52 Å